# Relaxed crystal structures (calculated, ±0.03 eV/atom)

SrEuO3
Space group Pm-3m (No. 221), 5 atoms in the conventional cell
Cell: a = 4.324 Å
Sr ×1 at 0.0000 0.0000 0.0000; neighbours 12 O at 3.06 Å
Eu ×1 at 0.5000 0.5000 0.5000; neighbours 6 O at 2.16 Å
O ×3 at 0.5000 0.5000 0.0000; neighbours 2 Eu at 2.16 Å, 4 Sr at 3.06 Å
Volume 80.8 Å³ per formula unit, formation energy -2.567 eV/atom
Same arrangement of atoms: KRuO3, BaNiO3, CuErO3, KCoF3

---

NaMn3F10
Space group Fddd (No. 70), 112 atoms in the conventional cell, origin choice 2
Cell: a = 7.265 Å, b = 13.145 Å, c = 15.660 Å
Na ×8 at 0.8750 0.8750 0.8750; neighbours 8 F at 2.15–2.66 Å
Mn ×8 at 0.3750 0.8750 0.8750; neighbours 6 F at 1.84–2.09 Å
Mn ×16 at 0.8750 0.3750 0.6251; neighbours 6 F at 1.77–2.07 Å
F ×16 at 0.8750 0.3750 0.5121; neighbours 1 Mn at 1.77 Å, 1 Na at 2.15 Å
F ×16 at 0.8750 0.1726 0.3750; neighbours 2 Mn at 1.92 Å, 1 Na at 2.66 Å
F ×32 at 0.9420 0.0278 0.6239; neighbours 2 Mn at 1.84–2.07 Å, 1 Na at 2.63 Å
F ×16 at 0.3750 0.3750 0.5086; neighbours 2 Mn at 1.82–2.09 Å
Volume 186.9 Å³ per formula unit, formation energy -2.780 eV/atom